# Relaxed crystal structures (computed, ±0.03 eV/atom)

Li3MnFe2B3O9
Space group Cm (No. 8), 72 atoms in the conventional cell
Cell: a = 16.154 Å, b = 6.190 Å, c = 8.097 Å, β = 119.93 °
Li ×4 at 0.5085 0.7542 0.2995
Li ×4 at 0.8503 0.2531 0.7174
Li ×4 at 0.6420 0.7510 0.9845
Mn ×2 at 0.8204 0.0000 0.0124
Mn ×2 at 0.9937 0.0000 0.6278
Fe ×2 at 0.8181 0.5000 0.0079
Fe ×2 at 0.9958 0.5000 0.6290
Fe ×2 at 0.6830 0.5000 0.3593
Fe ×2 at 0.6898 0.0000 0.3675
B ×4 at 0.6663 0.2500 0.6651
B ×4 at 0.8324 0.2534 0.3336
B ×2 at 0.5010 0.5000 0.9997
B ×2 at 0.5008 0.0000 0.0014
O ×2 at 0.5447 0.0000 0.1970
O ×2 at 0.5407 0.5000 0.1960
O ×4 at 0.7110 0.7493 0.5580
O ×2 at 0.9030 0.0000 0.8836
O ×2 at 0.9022 0.5000 0.8923
O ×4 at 0.5683 0.2464 0.5763
O ×4 at 0.7199 0.7471 0.8609
O ×4 at 0.8735 0.2541 0.2195
O ×2 at 0.5548 0.0000 0.9121
O ×2 at 0.5594 0.5000 0.9211
O ×4 at 0.7343 0.2506 0.2524
O ×4 at 0.8896 0.2538 0.5292
Volume 175.4 Å³ per formula unit, formation energy -2.325 eV/atom

LiFe8B8O24
Space group P1 (No. 1), 41 atoms in the conventional cell
Cell: a = 5.153 Å, b = 8.896 Å, c = 11.039 Å, α = 112.18 °, β = 102.28 °, γ = 91.03 °
Li ×1 at 0.2516 0.5988 0.8601
Fe ×1 at 0.9760 0.9770 0.6236
Fe ×1 at 0.7344 0.0617 0.1214
Fe ×1 at 0.5221 0.5246 0.3715
Fe ×1 at 0.7474 0.4159 0.8760
Fe ×1 at 0.2295 0.5593 0.1199
Fe ×1 at 0.4916 0.4694 0.6261
Fe ×1 at 0.0222 0.0239 0.3688
Fe ×1 at 0.2659 0.9478 0.8748
B ×1 at 0.9815 0.3097 0.6293
B ×1 at 0.7251 0.7269 0.1174
B ×1 at 0.5284 0.1880 0.3703
B ×1 at 0.7678 0.7669 0.8740
B ×1 at 0.4691 0.8099 0.6221
B ×1 at 0.2356 0.2324 0.1232
B ×1 at 0.0321 0.6892 0.3720
B ×1 at 0.2574 0.2613 0.8729
O ×1 at 0.9788 0.2148 0.1244
O ×1 at 0.8631 0.8825 0.1725
O ×1 at 0.8650 0.5939 0.0765
O ×1 at 0.8679 0.5679 0.3674
O ×1 at 0.9822 0.8504 0.4294
O ×1 at 0.7602 0.1645 0.3233
O ×1 at 0.7429 0.3310 0.6665
O ×1 at 0.4564 0.7061 0.0980
O ×1 at 0.3794 0.3850 0.1727
O ×1 at 0.5149 0.6473 0.5674
O ×1 at 0.6301 0.9277 0.6205
O ×1 at 0.3670 0.0967 0.0685
O ×1 at 0.6372 0.9037 0.9252
O ×1 at 0.3629 0.0619 0.3559
O ×1 at 0.4697 0.3479 0.4286
O ×1 at 0.6194 0.6161 0.8257
O ×1 at 0.5145 0.2518 0.8746
O ×1 at 0.2601 0.6607 0.3214
O ×1 at 0.2476 0.8461 0.6777
O ×1 at 0.0396 0.1517 0.5658
O ×1 at 0.1599 0.4398 0.6606
O ×1 at 0.1487 0.4092 0.9193
O ×1 at 0.0854 0.1159 0.8248
O ×1 at 0.0304 0.7803 0.8731
Volume 455.2 Å³ per formula unit, formation energy -2.112 eV/atom


# Relaxed crystal structure (±0.03 eV per atom)

LiFe2B2O6
Space group P-1 (No. 2), 44 atoms in the conventional cell
Cell: a = 5.089 Å, b = 8.975 Å, c = 11.206 Å, α = 66.74 °, β = 77.51 °, γ = 89.83 °
Li ×2 at 0.4770 0.4964 0.3507
Li ×2 at 0.2072 0.2254 0.9118
Fe ×2 at 0.4785 0.1453 0.3697
Fe ×2 at 0.2491 0.5708 0.8795
Fe ×2 at 0.0432 0.3430 0.6155
Fe ×2 at 0.2632 0.9378 0.1456
B ×2 at 0.4591 0.8096 0.3866
B ×2 at 0.2284 0.9055 0.8742
B ×2 at 0.0157 0.6786 0.6343
B ×2 at 0.2620 0.6165 0.1279
O ×2 at 0.4807 0.4001 0.8539
O ×2 at 0.3808 0.8095 0.8234
O ×2 at 0.3535 0.0162 0.9084
O ×2 at 0.4231 0.3274 0.6088
O ×2 at 0.4406 0.0825 0.5709
O ×2 at 0.2722 0.6665 0.6625
O ×2 at 0.2299 0.8460 0.3363
O ×2 at 0.9540 0.8920 0.8974
O ×2 at 0.8877 0.2663 0.8394
O ×2 at 0.0792 0.4351 0.4056
O ×2 at 0.1334 0.2005 0.3571
O ×2 at 0.8609 0.4726 0.9215
Volume 114.3 Å³ per formula unit, formation energy -23.99 eV per formula unit